# Relaxed crystal structures (calculated, machine-learned potential, ±0.03 eV per atom)

### FeOF
Space group Pm (No. 6), 54 atoms in the conventional cell
Cell: a = 13.825 Å, b = 3.025 Å, c = 13.851 Å, β = 90.17 °
Fe ×1 at 0.9862 0.5000 0.0030; neighbours 3 O at 1.89 Å, 3 F at 2.07–2.10 Å
Fe ×1 at 0.0033 0.5000 0.6615; neighbours 4 O at 1.96 Å, 2 F at 2.06 Å
Fe ×1 at 0.9876 0.5000 0.3384; neighbours 3 O at 1.89–1.91 Å, 3 F at 2.04–2.09 Å
Fe ×1 at 0.8563 0.0000 0.8266; neighbours 3 O at 1.82–1.90 Å, 3 F at 2.11–2.26 Å
Fe ×1 at 0.8268 0.0000 0.4842; neighbours 3 O at 1.90 Å, 3 F at 2.07–2.09 Å
Fe ×1 at 0.8465 0.0000 0.1714; neighbours 3 O at 1.88 Å, 3 F at 2.07–2.15 Å
Fe ×1 at 0.6632 0.5000 0.9942; neighbours 1 O at 1.82 Å, 5 F at 1.98 Å
Fe ×1 at 0.6543 0.5000 0.6701; neighbours 3 O at 1.89–1.90 Å, 3 F at 2.07–2.09 Å
Fe ×1 at 0.6582 0.5000 0.3418; neighbours 3 O at 1.89 Å, 3 F at 2.05–2.12 Å
Fe ×1 at 0.5122 0.0000 0.5026; neighbours 3 O at 1.90 Å, 3 F at 2.06–2.09 Å
Fe ×1 at 0.5116 0.0000 0.8362; neighbours 3 O at 1.88–1.94 Å, 3 F at 2.01–2.06 Å
Fe ×1 at 0.4812 0.0000 0.1631; neighbours 3 O at 1.87 Å, 3 F at 2.11–2.19 Å
Fe ×1 at 0.3248 0.5000 0.0087; neighbours 4 O at 1.90–1.96 Å, 2 F at 2.14 Å
Fe ×1 at 0.3198 0.5000 0.6688; neighbours 3 O at 1.87–1.89 Å, 3 F at 2.10 Å
Fe ×1 at 0.3344 0.5000 0.3233; neighbours 3 O at 1.89–1.91 Å, 3 F at 2.07 Å
Fe ×1 at 0.1838 0.0000 0.8402; neighbours 3 O at 1.88–1.90 Å, 3 F at 2.10 Å
Fe ×1 at 0.1692 0.0000 0.5129; neighbours 3 O at 1.85–1.90 Å, 3 F at 2.08–2.11 Å
Fe ×1 at 0.1786 0.0000 0.1710; neighbours 3 O at 1.88–1.90 Å, 3 F at 2.07–2.10 Å
O ×1 at 0.9381 0.0000 0.7241; neighbours 3 Fe at 1.82–1.96 Å
O ×1 at 0.9369 0.0000 0.4029; neighbours 3 Fe at 1.89 Å
O ×1 at 0.9320 0.0000 0.0659; neighbours 3 Fe at 1.88–1.90 Å
O ×1 at 0.9005 0.5000 0.8966; neighbours 3 Fe at 1.89 Å
O ×1 at 0.8956 0.5000 0.2353; neighbours 3 Fe at 1.88–1.91 Å
O ×1 at 0.7627 0.5000 0.4305; neighbours 3 Fe at 1.89 Å
O ×1 at 0.6016 0.0000 0.7347; neighbours 3 Fe at 1.88–1.90 Å
O ×1 at 0.5921 0.0000 0.3915; neighbours 3 Fe at 1.90 Å
O ×1 at 0.5678 0.5000 0.9032; neighbours 3 Fe at 1.82–1.94 Å
O ×1 at 0.5684 0.5000 0.5638; neighbours 3 Fe at 1.89 Å
O ×1 at 0.4374 0.5000 0.0948; neighbours 3 Fe at 1.88–1.96 Å
O ×1 at 0.4005 0.0000 0.2716; neighbours 3 Fe at 1.87–1.91 Å
O ×1 at 0.2691 0.0000 0.7328; neighbours 3 Fe at 1.89 Å
O ×1 at 0.2673 0.0000 0.0688; neighbours 3 Fe at 1.88–1.90 Å
O ×1 at 0.2354 0.5000 0.9023; neighbours 3 Fe at 1.88–1.92 Å
O ×1 at 0.2365 0.5000 0.5620; neighbours 3 Fe at 1.87–1.90 Å
O ×1 at 0.2283 0.5000 0.2372; neighbours 3 Fe at 1.89 Å
O ×1 at 0.0649 0.0000 0.5966; neighbours 3 Fe at 1.85–1.96 Å
F ×1 at 0.8915 0.5000 0.5631; neighbours 3 Fe at 2.06 Å
F ×1 at 0.7674 0.5000 0.7681; neighbours 3 Fe at 2.07–2.11 Å
F ×1 at 0.7638 0.5000 0.0979; neighbours 3 Fe at 2.00–2.15 Å
F ×1 at 0.7345 0.0000 0.9351; neighbours 3 Fe at 1.98–2.26 Å
F ×1 at 0.7266 0.0000 0.2600; neighbours 3 Fe at 2.07–2.12 Å
F ×1 at 0.7352 0.0000 0.6039; neighbours 3 Fe at 2.09 Å
F ×1 at 0.6074 0.0000 0.0682; neighbours 3 Fe at 1.98–2.19 Å
F ×1 at 0.5684 0.5000 0.2238; neighbours 3 Fe at 2.05–2.11 Å
F ×1 at 0.4360 0.5000 0.7686; neighbours 3 Fe at 2.06–2.12 Å
F ×1 at 0.4272 0.5000 0.4411; neighbours 3 Fe at 2.07–2.09 Å
F ×1 at 0.4008 0.0000 0.9301; neighbours 3 Fe at 2.01–2.14 Å
F ×1 at 0.4034 0.0000 0.6044; neighbours 3 Fe at 2.06–2.10 Å
F ×1 at 0.2679 0.0000 0.4001; neighbours 3 Fe at 2.07 Å
F ×1 at 0.1027 0.5000 0.7723; neighbours 3 Fe at 2.06–2.10 Å
F ×1 at 0.1062 0.5000 0.4266; neighbours 3 Fe at 2.04–2.11 Å
F ×1 at 0.0984 0.5000 0.1019; neighbours 3 Fe at 2.07–2.10 Å
F ×1 at 0.0672 0.0000 0.9368; neighbours 3 Fe at 2.10 Å
F ×1 at 0.0625 0.0000 0.2654; neighbours 3 Fe at 2.07–2.09 Å
Volume 32.2 Å³ per formula unit, formation energy -6.28 eV per formula unit

---

### Fe5O3F7
Space group Pm (No. 6), 30 atoms in the conventional cell
Cell: a = 4.653 Å, b = 15.499 Å, c = 4.663 Å, β = 90.29 °
Fe ×2 at 0.2244 0.2931 0.0121; neighbours 2 O at 1.94–1.99 Å, 4 F at 2.09–2.14 Å
Fe ×1 at 0.2340 0.5000 0.0087; neighbours 1 O at 1.96 Å, 5 F at 2.06 Å
Fe ×2 at 0.2294 0.9003 0.9695; neighbours 2 O at 1.85–1.88 Å, 4 F at 1.99–2.15 Å
Fe ×2 at 0.7734 0.4012 0.4673; neighbours 2 O at 1.87 Å, 4 F at 1.97–2.17 Å
Fe ×2 at 0.7841 0.7929 0.5102; neighbours 2 O at 1.85–1.87 Å, 4 F at 2.04–2.08 Å
Fe ×1 at 0.7656 0.0000 0.5133; neighbours 1 O at 1.95 Å, 5 F at 2.05–2.09 Å
O ×2 at 0.0537 0.8058 0.8001; neighbours 3 Fe at 1.85–1.99 Å
O ×1 at 0.0662 0.0000 0.8076; neighbours 3 Fe at 1.88–1.95 Å
O ×2 at 0.9355 0.3012 0.3107; neighbours 3 Fe at 1.87–1.94 Å
O ×1 at 0.9361 0.5000 0.3042; neighbours 3 Fe at 1.87–1.96 Å
F ×2 at 0.0362 0.3984 0.7993; neighbours 3 Fe at 1.97–2.10 Å
F ×2 at 0.9561 0.8959 0.3010; neighbours 3 Fe at 2.01–2.09 Å
F ×2 at 0.5459 0.3021 0.7029; neighbours 3 Fe at 2.05–2.17 Å
F ×1 at 0.5449 0.5000 0.6944; neighbours 3 Fe at 2.06–2.15 Å
F ×2 at 0.5592 0.8942 0.6991; neighbours 3 Fe at 1.99–2.09 Å
F ×2 at 0.4417 0.3971 0.2042; neighbours 3 Fe at 1.97–2.10 Å
F ×2 at 0.4591 0.8098 0.2104; neighbours 3 Fe at 2.07–2.14 Å
F ×1 at 0.4560 0.0000 0.1984; neighbours 3 Fe at 2.05–2.15 Å
Volume 168.1 Å³ per formula unit, formation energy -33.31 eV per formula unit

---

### FeOF
Space group Pm (No. 6), 54 atoms in the conventional cell
Cell: a = 13.837 Å, b = 3.035 Å, c = 13.857 Å, β = 90.10 °
Fe ×1 at 0.0174 0.0000 0.0092; neighbours 3 O at 1.88–1.93 Å, 3 F at 2.07–2.14 Å
Fe ×1 at 0.0121 0.0000 0.6726; neighbours 3 O at 1.89–1.93 Å, 3 F at 2.00–2.12 Å
Fe ×1 at 0.9970 0.0000 0.3260; neighbours 6 F at 1.89–2.02 Å
Fe ×1 at 0.1546 0.5000 0.8393; neighbours 3 O at 1.87–1.92 Å, 3 F at 1.99–2.18 Å
Fe ×1 at 0.1553 0.5000 0.5073; neighbours 2 O at 1.88 Å, 4 F at 2.00–2.03 Å
Fe ×1 at 0.1858 0.5000 0.1543; neighbours 4 O at 1.88–1.99 Å, 2 F at 2.24 Å
Fe ×1 at 0.3455 0.0000 0.0049; neighbours 4 O at 1.90–1.94 Å, 2 F at 2.15 Å
Fe ×1 at 0.3429 0.0000 0.6640; neighbours 1 O at 1.80 Å, 5 F at 1.95–2.03 Å
Fe ×1 at 0.3346 0.0000 0.3227; neighbours 5 O at 1.90–2.02 Å, 1 F at 2.21 Å
Fe ×1 at 0.4824 0.5000 0.4947; neighbours 3 O at 1.81–1.96 Å, 3 F at 2.08–2.15 Å
Fe ×1 at 0.4998 0.5000 0.8537; neighbours 3 O at 1.81–1.88 Å, 3 F at 2.15–2.18 Å
Fe ×1 at 0.4885 0.5000 0.1692; neighbours 3 O at 1.88 Å, 3 F at 2.08–2.11 Å
Fe ×1 at 0.6708 0.0000 0.9942; neighbours 5 O at 1.94–1.97 Å, 1 F at 2.09 Å
Fe ×1 at 0.6754 0.0000 0.6721; neighbours 3 O at 1.90–1.92 Å, 3 F at 2.03–2.12 Å
Fe ×1 at 0.6815 0.0000 0.3355; neighbours 3 O at 1.88–1.91 Å, 3 F at 2.07–2.12 Å
Fe ×1 at 0.8211 0.5000 0.8385; neighbours 3 O at 1.86–1.93 Å, 3 F at 2.10–2.14 Å
Fe ×1 at 0.8165 0.5000 0.5074; neighbours 3 O at 1.87 Å, 3 F at 2.06–2.20 Å
Fe ×1 at 0.8131 0.5000 0.1617; neighbours 3 O at 1.79–1.91 Å, 3 F at 2.11–2.17 Å
O ×1 at 0.0694 0.5000 0.7302; neighbours 3 Fe at 1.89–1.92 Å
O ×1 at 0.0675 0.5000 0.0724; neighbours 3 Fe at 1.88–1.99 Å
O ×1 at 0.1031 0.0000 0.8995; neighbours 3 Fe at 1.87–1.93 Å
O ×1 at 0.0969 0.0000 0.5619; neighbours 3 Fe at 1.88–1.93 Å
O ×1 at 0.2375 0.0000 0.0929; neighbours 3 Fe at 1.88–1.93 Å
O ×1 at 0.2629 0.5000 0.2681; neighbours 3 Fe at 1.90–1.96 Å
O ×1 at 0.3922 0.5000 0.3995; neighbours 3 Fe at 1.81–2.02 Å
O ×1 at 0.4054 0.5000 0.0615; neighbours 3 Fe at 1.88–1.90 Å
O ×1 at 0.4298 0.0000 0.8934; neighbours 3 Fe at 1.88–1.94 Å
O ×1 at 0.4310 0.0000 0.5682; neighbours 3 Fe at 1.80–1.96 Å
O ×1 at 0.4377 0.0000 0.2321; neighbours 3 Fe at 1.89–1.90 Å
O ×1 at 0.6030 0.5000 0.9346; neighbours 3 Fe at 1.81–1.97 Å
O ×1 at 0.7297 0.5000 0.7336; neighbours 3 Fe at 1.90–1.93 Å
O ×1 at 0.7341 0.5000 0.4002; neighbours 3 Fe at 1.87–1.91 Å
O ×1 at 0.7301 0.5000 0.0622; neighbours 3 Fe at 1.79–1.96 Å
O ×1 at 0.7735 0.0000 0.8995; neighbours 3 Fe at 1.86–1.94 Å
O ×1 at 0.7669 0.0000 0.5682; neighbours 3 Fe at 1.87–1.92 Å
O ×1 at 0.7699 0.0000 0.2331; neighbours 3 Fe at 1.88–1.91 Å
F ×1 at 0.0643 0.5000 0.3948; neighbours 3 Fe at 2.00–2.02 Å
F ×1 at 0.0982 0.0000 0.2342; neighbours 3 Fe at 1.89–2.24 Å
F ×1 at 0.2378 0.0000 0.7622; neighbours 3 Fe at 1.99–2.18 Å
F ×1 at 0.2259 0.0000 0.4396; neighbours 3 Fe at 2.03–2.21 Å
F ×1 at 0.2698 0.5000 0.9256; neighbours 3 Fe at 1.99–2.15 Å
F ×1 at 0.2661 0.5000 0.6038; neighbours 3 Fe at 2.03 Å
F ×1 at 0.3990 0.5000 0.7323; neighbours 3 Fe at 1.95–2.18 Å
F ×1 at 0.5591 0.0000 0.7612; neighbours 3 Fe at 2.03–2.15 Å
F ×1 at 0.5645 0.0000 0.4338; neighbours 3 Fe at 2.08–2.12 Å
F ×1 at 0.5700 0.0000 0.1069; neighbours 3 Fe at 2.08–2.09 Å
F ×1 at 0.5977 0.5000 0.5984; neighbours 3 Fe at 2.12–2.15 Å
F ×1 at 0.6024 0.5000 0.2705; neighbours 3 Fe at 2.07–2.11 Å
F ×1 at 0.9015 0.0000 0.7653; neighbours 3 Fe at 2.00–2.14 Å
F ×1 at 0.9042 0.0000 0.4333; neighbours 3 Fe at 1.97–2.20 Å
F ×1 at 0.9001 0.0000 0.1015; neighbours 3 Fe at 2.07–2.11 Å
F ×1 at 0.9384 0.5000 0.9348; neighbours 3 Fe at 2.10–2.14 Å
F ×1 at 0.9337 0.5000 0.5998; neighbours 3 Fe at 2.06–2.12 Å
F ×1 at 0.9324 0.5000 0.2634; neighbours 3 Fe at 1.96–2.17 Å
Volume 32.3 Å³ per formula unit, formation energy -6.18 eV per formula unit